Relaxed crystal structures (computed, machine-learned potential, ±0.07 eV/atom)

Pu3Pb
Space group Pm-3m (No. 221), 4 atoms in the conventional cell
Cell: a = 4.749 Å
Pu ×3; neighbours 4 Pb at 3.36 Å, 8 Pu at 3.36 Å
Pb ×1; neighbours 12 Pu at 3.36 Å
Volume 107.1 Å³ per formula unit, formation energy −0.361 eV/atom
Same arrangement of atoms: TiTl3, YbAc3, K3Ca, NaHg3

Pu5Pb3
Space group I4/mcm (No. 140), 32 atoms in the conventional cell
Cell: a = 12.333 Å, c = 5.969 Å
Pu ×16; neighbours 6 Pb at 3.25–3.44 Å, 9 Pu at 3.38–4.16 Å
Pu ×4; neighbours 10 Pu at 2.98–3.85 Å, 4 Pb at 3.20 Å
Pb ×8; neighbours 10 Pu at 3.20–3.44 Å
Pb ×4; neighbours 2 Pb at 2.98 Å, 8 Pu at 3.30 Å
Volume 226.9 Å³ per formula unit, formation energy −0.437 eV/atom
Same arrangement of atoms: Tb5Tl3, Ce5Sn3, Pr5Tl3, V5Ge3

Rb3Pb
Space group Fm-3m (No. 225), 16 atoms in the conventional cell
Cell: a = 9.154 Å
Rb ×8; neighbours 4 Pb at 3.96 Å, 10 Rb at 3.96–4.58 Å
Rb ×4; neighbours 8 Rb at 3.96 Å
Pb ×4; neighbours 8 Rb at 3.96 Å
Volume 191.7 Å³ per formula unit, formation energy −0.059 eV/atom
Same arrangement of atoms: Rb3Dy, Na3Ga, Na3C, Rb3Co

Pb2Re3Se6
Space group C2/c (No. 15), 88 atoms in the conventional cell
Cell: a = 17.292 Å, b = 9.446 Å, c = 12.465 Å, β = 91.05 °
Re ×8; neighbours 5 Se at 2.49–2.64 Å, 4 Re at 2.61–2.66 Å
Re ×8; neighbours 5 Se at 2.49–2.66 Å, 4 Re at 2.60–2.66 Å
Re ×8; neighbours 5 Se at 2.51–2.58 Å, 4 Re at 2.60–2.65 Å
Pb ×4; neighbours 6 Se at 3.09–3.54 Å
Pb ×8; neighbours 6 Se at 2.82–3.68 Å
Pb ×4; neighbours 8 Se at 2.87–3.60 Å
Se ×8; neighbours 3 Re at 2.49–2.51 Å, 2 Pb at 3.38–3.42 Å
Se ×8; neighbours 2 Re at 2.64–2.66 Å, 2 Pb at 3.04–3.09 Å
Se ×8; neighbours 3 Re at 2.51–2.54 Å, 2 Pb at 3.21–3.30 Å
Se ×8; neighbours 3 Re at 2.51–2.58 Å, 3 Pb at 3.13–3.60 Å
Se ×8; neighbours 3 Re at 2.52 Å, 1 Pb at 3.68 Å
Se ×8; neighbours 1 Re at 2.55 Å, 3 Pb at 2.82–2.99 Å
Volume 254.5 Å³ per formula unit, formation energy −0.347 eV/atom

PbRe3Se6
Space group Cc (No. 9), 80 atoms in the conventional cell
Cell: a = 16.716 Å, b = 9.736 Å, c = 12.114 Å, β = 90.20 °
Re ×4; neighbours 5 Se at 2.50–2.59 Å, 4 Re at 2.62–2.66 Å
Re ×4; neighbours 5 Se at 2.50–2.62 Å, 4 Re at 2.62–2.64 Å
Re ×4; neighbours 5 Se at 2.51–2.61 Å, 4 Re at 2.61–2.64 Å
Re ×4; neighbours 5 Se at 2.51–2.59 Å, 4 Re at 2.61–2.66 Å
Re ×4; neighbours 5 Se at 2.50–2.55 Å, 4 Re at 2.61–2.65 Å
Re ×4; neighbours 5 Se at 2.50–2.57 Å, 4 Re at 2.61–2.63 Å
Pb ×4; neighbours 8 Se at 2.71–3.62 Å
Pb ×4; neighbours 8 Se at 2.82–3.70 Å
Se ×4; neighbours 3 Re at 2.50–2.51 Å, 1 Pb at 3.54 Å
Se ×4; neighbours 3 Re at 2.50–2.52 Å
Se ×4; neighbours 2 Re at 2.61 Å, 2 Pb at 2.82–3.15 Å
Se ×4; neighbours 2 Re at 2.59 Å, 1 Pb at 2.71 Å
Se ×4; neighbours 1 Se at 2.39 Å, 1 Re at 2.55 Å, 2 Pb at 3.15–3.35 Å
Se ×4; neighbours 1 Se at 2.39 Å, 1 Re at 2.57 Å, 2 Pb at 2.86–3.62 Å
Se ×4; neighbours 3 Re at 2.50–2.52 Å, 1 Pb at 3.30 Å
Se ×4; neighbours 3 Re at 2.51 Å, 2 Pb at 3.51–3.70 Å
Se ×4; neighbours 3 Re at 2.53–2.56 Å, 1 Pb at 3.02 Å
Se ×4; neighbours 3 Re at 2.54–2.56 Å, 2 Pb at 3.37–3.40 Å
Se ×4; neighbours 3 Re at 2.51–2.57 Å, 1 Pb at 3.01 Å
Se ×4; neighbours 3 Re at 2.52 Å, 1 Pb at 3.36 Å
Volume 246.4 Å³ per formula unit, formation energy −0.403 eV/atom

RhPb
Space group P6/mmm (No. 191), 6 atoms in the conventional cell
Cell: a = 5.624 Å, c = 4.398 Å
Rh ×3; neighbours 6 Pb at 2.73–2.81 Å, 4 Rh at 2.81 Å
Pb ×2; neighbours 6 Rh at 2.73 Å, 3 Pb at 3.25 Å
Pb ×1; neighbours 6 Rh at 2.81 Å
Volume 40.2 Å³ per formula unit, formation energy −0.157 eV/atom
Same arrangement of atoms: CoSn, FeGe, NiIn

---

Relaxed crystal structure (±0.05 eV/atom)

### ScRh2Pb
Space group Fm-3m (No. 225), 16 atoms in the conventional cell
Cell: a = 6.427 Å
Sc ×4 at 0.0000 0.0000 0.5000
Rh ×8 at 0.7500 0.2500 0.2500
Pb ×4 at 0.0000 0.5000 0.5000
Volume 66.4 Å³ per formula unit, formation energy -0.695 eV/atom